Bond lengths by coordination number (computed, machine-learned potential)

- Al(III)–S: neighbours 4, average length, median 2.24 Å, average length, middle 80% 2.23–2.26 Å, crystals 34, example Ag9AlS6
- Al(III)–S: neighbours 6, average length, median 2.42 Å, average length, middle 80% 2.40–2.44 Å, crystals 12, example Zn3CdAl8S16


| bond | neighbours | average length, median (Å) | average length, middle 80% (Å) | crystals | example |
| --- | --- | --- | --- | --- | --- |
| Al–Te | 4 | 2.62 | 2.60–2.63 | 22 | Ba7Al6Te16 |


bond  neighbours  average length, median (Å)  average length, middle 80% (Å)  crystals  example
Au–F  2           2.01                        1.99–2.04                       11        Cs2AuRuF6
Au–F  4           1.92                        1.91–2.09                       58        Rb2CuAuF6
Au–F  6           2.09                        1.89–2.40                       59        K2AgAuF6


| bond | neighbours | average length, median (Å) | average length, middle 80% (Å) | crystals | example |
| --- | --- | --- | --- | --- | --- |
| Au(III)–Cl | 4 | 2.29 | 2.28–2.30 | 9 | AgAuCl4 |
| Au(III)–Cl | 6 | 2.45 | 2.44–2.47 | 16 | Rb3AuCl6 |


bond       neighbours  average length, median (Å)  average length, middle 80% (Å)  crystals  example
Au(III)–O  4           2.00                        1.99–2.01                       27        LiAuO2


bond     neighbours  average length, median (Å)  average length, middle 80% (Å)  crystals  example
Au(V)–O  6           2.06                        1.99–2.12                       4         RbAuO3